## Polymorphs of ZnB3O9 (computed, ±2 kcal/mol)

a) P1, 131.7 Å³ per formula unit, relative energy 9.4 kcal/mol
   Zn: 4 to 5 O at 1.96–2.32 Å
   B: 3 to 4 O at 1.30–1.60 Å
   O: 0 to 2 B at 1.30–1.60 Å, 0 to 2 Zn at 1.96–2.32 Å, 0 to 2 O at 1.31–1.48 Å
b) P2_1/c, 137.8 Å³ per formula unit, relative energy 0.0 kcal/mol
   Zn: 3 O at 1.80–2.07 Å
   B: 4 O at 1.34–1.60 Å
   O: 0 to 2 O at 1.31–1.43 Å, 1 to 2 B at 1.34–1.60 Å, 0 to 1 Zn at 1.80–2.07 Å

---

## Crystal structures (±0.05 eV/atom)

Na6Zn3H3B9P6O38
Space group P6_3 (No. 173), 130 atoms in the conventional cell
Cell: a = 11.629 Å, c = 12.052 Å
Na ×6 at 0.2923 0.2749 0.7080; neighbours 6 O at 2.31–2.52 Å
Na ×2 at 0.3333 0.6667 0.3694; neighbours 7 O at 2.30–2.69 Å
Na ×2 at 0.6667 0.3333 0.3544; neighbours 9 O at 2.32–2.95 Å
Na ×2 at 0.0000 0.0000 0.9461; neighbours 7 O at 2.70–2.86 Å
Zn ×6 at 0.9948 0.4937 0.4536; neighbours 6 O at 1.99–2.30 Å
B ×6 at 0.9539 0.7047 0.3037; neighbours 4 O at 1.42–1.51 Å
B ×6 at 0.9063 0.5048 0.1990; neighbours 3 O at 1.37 Å
B ×6 at 0.0406 0.2876 0.6032; neighbours 4 O at 1.42–1.49 Å
P ×6 at 0.1866 0.3780 0.4171; neighbours 4 O at 1.52–1.56 Å
P ×6 at 0.8038 0.1827 0.4944; neighbours 4 O at 1.50–1.57 Å
H ×6 at 0.8325 0.3395 0.1176; neighbours 1 O at 0.98 Å
O ×6 at 0.1105 0.2706 0.5076; neighbours 1 B at 1.48 Å, 1 P at 1.56 Å, 1 Na at 2.84 Å
O ×6 at 0.1037 0.4331 0.3681; neighbours 1 P at 1.52 Å, 1 Zn at 2.01 Å, 2 Na at 2.40–2.69 Å
O ×6 at 0.9281 0.5643 0.3009; neighbours 2 B at 1.37–1.51 Å, 1 Zn at 2.30 Å, 1 Na at 2.95 Å
O ×6 at 0.0633 0.4256 0.6020; neighbours 2 B at 1.37–1.49 Å, 1 Zn at 2.26 Å
O ×6 at 0.9086 0.5758 0.5408; neighbours 1 P at 1.51 Å, 1 Zn at 1.99 Å, 1 Na at 2.42 Å
O ×6 at 0.2040 0.3023 0.3192; neighbours 1 B at 1.48 Å, 1 P at 1.55 Å, 1 Na at 2.50 Å
O ×6 at 0.8983 0.1928 0.5896; neighbours 1 B at 1.47 Å, 1 P at 1.55 Å, 1 Na at 2.48 Å
O ×6 at 0.0876 0.2622 0.7037; neighbours 2 B at 1.42 Å, 1 Na at 2.31 Å
O ×6 at 0.8272 0.3156 0.4557; neighbours 1 P at 1.50 Å, 1 Zn at 2.01 Å, 1 Na at 2.32 Å
O ×6 at 0.8504 0.3691 0.1948; neighbours 1 H at 0.98 Å, 1 B at 1.37 Å, 2 Na at 2.52–2.75 Å
O ×6 at 0.1687 0.6821 0.4624; neighbours 1 P at 1.52 Å, 1 Zn at 2.11 Å, 1 Na at 2.30 Å
O ×6 at 0.8381 0.1147 0.3977; neighbours 1 B at 1.46 Å, 1 P at 1.57 Å, 1 Na at 2.86 Å
O ×2 at 0.0000 0.0000 0.7223; neighbours 1 Na at 2.70 Å
O ×2 at 0.3333 0.6667 0.1593; neighbours 1 Na at 2.53 Å
Volume 705.8 Å³ per formula unit, formation energy -2.329 eV/atom
Same arrangement of atoms: Na6Mg3H3B9P6O38, Na6Co3H3B9P6O38

---

Li7Fe8B8O24
Space group P1 (No. 1), 47 atoms in the conventional cell
Cell: a = 5.152 Å, b = 5.155 Å, c = 19.907 Å, α = 89.65 °, β = 88.94 °, γ = 60.15 °
Li ×1 at 0.6564 0.0166 0.6683; neighbours 4 O at 1.87–2.02 Å
Li ×1 at 0.6789 0.9826 0.9201; neighbours 4 O at 1.87–2.04 Å
Li ×1 at 0.6524 0.0242 0.1701; neighbours 4 O at 1.86–2.06 Å
Li ×1 at 0.6707 0.9733 0.4150; neighbours 4 O at 1.87–1.99 Å
Li ×1 at 0.3341 0.0129 0.7944; neighbours 4 O at 1.91–2.06 Å
Li ×1 at 0.3441 0.9832 0.5433; neighbours 4 O at 1.91–2.02 Å
Li ×1 at 0.3413 0.9968 0.0521; neighbours 4 O at 1.91–2.19 Å
Fe ×1 at 0.6723 0.3281 0.8092; neighbours 5 O at 1.97–2.20 Å
Fe ×1 at 0.6739 0.3366 0.3072; neighbours 5 O at 1.88–2.15 Å
Fe ×1 at 0.0091 0.3165 0.9348; neighbours 5 O at 1.96–2.20 Å
Fe ×1 at 0.0063 0.3068 0.4321; neighbours 5 O at 1.97–2.19 Å
Fe ×1 at 0.9974 0.6694 0.5578; neighbours 5 O at 1.97–2.22 Å
Fe ×1 at 0.0030 0.6761 0.0589; neighbours 5 O at 1.95–2.23 Å
Fe ×1 at 0.3202 0.6805 0.6839; neighbours 5 O at 1.97–2.19 Å
Fe ×1 at 0.3207 0.6911 0.1859; neighbours 5 O at 1.93–2.20 Å
B ×1 at 0.3407 0.6644 0.9372; neighbours 3 O at 1.38 Å
B ×1 at 0.3333 0.6571 0.4353; neighbours 3 O at 1.37 Å
B ×1 at 0.0049 0.6667 0.8123; neighbours 3 O at 1.38 Å
B ×1 at 0.0059 0.6657 0.3113; neighbours 3 O at 1.36–1.38 Å
B ×1 at 0.9984 0.3355 0.6866; neighbours 3 O at 1.38 Å
B ×1 at 0.9977 0.3441 0.1845; neighbours 3 O at 1.35–1.41 Å
B ×1 at 0.6680 0.3305 0.5613; neighbours 3 O at 1.38 Å
B ×1 at 0.6720 0.3365 0.0617; neighbours 3 O at 1.37 Å
O ×1 at 0.2560 0.6817 0.7928; neighbours 1 B at 1.38 Å, 1 Li at 1.94 Å, 2 Fe at 2.04–2.19 Å
O ×1 at 0.2734 0.6358 0.2894; neighbours 1 B at 1.37 Å, 2 Fe at 1.90–2.10 Å
O ×1 at 0.0702 0.6773 0.9511; neighbours 1 B at 1.38 Å, 1 Li at 1.95 Å, 2 Fe at 2.06–2.17 Å
O ×1 at 0.5882 0.3963 0.9182; neighbours 1 B at 1.38 Å, 1 Li at 1.94 Å, 2 Fe at 2.03–2.20 Å
O ×1 at 0.0649 0.6684 0.4505; neighbours 1 B at 1.38 Å, 1 Li at 1.99 Å, 2 Fe at 2.07–2.16 Å
O ×1 at 0.5779 0.3899 0.4137; neighbours 1 B at 1.39 Å, 1 Li at 1.95 Å, 2 Fe at 2.07–2.15 Å
O ×1 at 0.0271 0.3932 0.8264; neighbours 1 B at 1.38 Å, 1 Li at 1.91 Å, 2 Fe at 2.05–2.20 Å
O ×1 at 0.6499 0.0738 0.5677; neighbours 1 B at 1.38 Å, 2 Li at 1.92–2.02 Å, 1 Fe at 1.97 Å
O ×1 at 0.9880 0.4143 0.3281; neighbours 1 B at 1.38 Å, 2 Fe at 1.90–2.13 Å
O ×1 at 0.6589 0.0780 0.0677; neighbours 1 B at 1.37 Å, 2 Li at 1.91–2.06 Å, 1 Fe at 1.95 Å
O ×1 at 0.7302 0.9229 0.8183; neighbours 1 B at 1.38 Å, 2 Li at 1.92–2.04 Å, 1 Fe at 1.97 Å
O ×1 at 0.7586 0.9407 0.3191; neighbours 1 B at 1.36 Å, 1 Fe at 1.88 Å, 1 Li at 1.94 Å
O ×1 at 0.2750 0.0823 0.6927; neighbours 1 B at 1.38 Å, 2 Li at 1.87–2.06 Å, 1 Fe at 1.97 Å
O ×1 at 0.2651 0.0891 0.1781; neighbours 1 B at 1.35 Å, 1 Li at 1.86 Å, 1 Fe at 1.93 Å
O ×1 at 0.3632 0.9179 0.9436; neighbours 1 B at 1.38 Å, 2 Li at 1.87–2.19 Å, 1 Fe at 1.96 Å
O ×1 at 0.9783 0.6031 0.6676; neighbours 1 B at 1.38 Å, 1 Li at 1.94 Å, 2 Fe at 2.02–2.22 Å
O ×1 at 0.3594 0.9076 0.4432; neighbours 1 B at 1.37 Å, 2 Li at 1.87–2.02 Å, 1 Fe at 1.97 Å
O ×1 at 0.9692 0.6180 0.1693; neighbours 1 B at 1.38 Å, 1 Li at 1.91 Å, 2 Fe at 2.06–2.23 Å
O ×1 at 0.4171 0.6035 0.5761; neighbours 1 B at 1.38 Å, 1 Li at 1.91 Å, 2 Fe at 2.05–2.19 Å
O ×1 at 0.4199 0.6058 0.0775; neighbours 1 B at 1.38 Å, 1 Li at 1.91 Å, 2 Fe at 2.03–2.20 Å
O ×1 at 0.9328 0.3158 0.5410; neighbours 1 B at 1.38 Å, 1 Li at 1.95 Å, 2 Fe at 2.04–2.19 Å
O ×1 at 0.9350 0.3268 0.0422; neighbours 1 B at 1.38 Å, 1 Li at 1.94 Å, 2 Fe at 2.03–2.16 Å
O ×1 at 0.7417 0.3219 0.7011; neighbours 1 B at 1.38 Å, 1 Li at 1.95 Å, 2 Fe at 2.07–2.17 Å
O ×1 at 0.7435 0.3294 0.2059; neighbours 1 B at 1.41 Å, 1 Li at 1.99 Å, 2 Fe at 2.04–2.09 Å
Volume 458.4 Å³ per formula unit, formation energy -2.236 eV/atom

---

KHg2SCl3O3
Space group Cmc2_1 (No. 36), 40 atoms in the conventional cell
Cell: a = 5.846 Å, b = 21.556 Å, c = 6.738 Å
K ×4 at 0.0000 0.7620 0.2987; neighbours 7 O at 2.61–3.29 Å, 3 Cl at 3.31–3.59 Å
Hg ×4 at 0.5000 0.8987 0.1547; neighbours 4 Cl at 2.29–3.18 Å, 2 O at 2.67 Å
Hg ×4 at 0.5000 0.5598 0.2702; neighbours 4 Cl at 2.36–3.16 Å, 1 S at 2.36 Å
S ×4 at 0.5000 0.6666 0.3489; neighbours 3 O at 1.45–1.47 Å, 1 Hg at 2.36 Å
Cl ×4 at 0.5000 0.8461 0.4501; neighbours 1 Hg at 2.29 Å, 3 K at 3.31–3.59 Å
Cl ×4 at 0.5000 0.5491 0.7384; neighbours 4 Hg at 2.36–3.18 Å
Cl ×4 at 0.0000 0.5377 0.3776; neighbours 3 Hg at 2.32–3.05 Å
O ×8 at 0.7934 0.8232 0.9700; neighbours 1 S at 1.47 Å, 1 Hg at 2.67 Å, 2 K at 2.76–2.85 Å
O ×4 at 0.0000 0.7955 0.6709; neighbours 1 S at 1.45 Å, 3 K at 2.61–3.29 Å
Volume 212.2 Å³ per formula unit, formation energy -1.265 eV/atom

---

PdF4
Space group Fdd2 (No. 43), 40 atoms in the conventional cell
Cell: a = 9.055 Å, b = 9.378 Å, c = 5.750 Å
Pd ×8 at 0.5000 0.0000 0.7586; neighbours 6 F at 1.83–2.01 Å
F ×16 at 0.8624 0.8375 0.7312; neighbours 1 Pd at 1.83 Å
F ×16 at 0.6161 0.9078 0.5009; neighbours 2 Pd at 1.91–2.01 Å
Volume 61.0 Å³ per formula unit, formation energy -1.134 eV/atom

---

Tl5Se2I
Space group I4/mcm (No. 140), 32 atoms in the conventional cell
Cell: a = 8.584 Å, c = 13.377 Å
Tl ×16 at 0.8561 0.6439 0.1404; neighbours 3 Se at 3.02–3.22 Å, 2 I at 3.61 Å
Tl ×4 at 0.5000 0.5000 0.0000; neighbours 4 Se at 3.22 Å, 2 I at 3.34 Å
Se ×8 at 0.3391 0.8391 0.5000; neighbours 8 Tl at 3.02–3.22 Å
I ×4 at 0.5000 0.5000 0.2500; neighbours 10 Tl at 3.34–3.61 Å
Volume 246.4 Å³ per formula unit, formation energy -0.406 eV/atom

---

CrThS3
Space group Pnma (No. 62), 20 atoms in the conventional cell
Cell: a = 7.436 Å, b = 8.893 Å, c = 6.187 Å
Th ×4 at 0.3810 0.7500 0.9520; neighbours 9 S at 2.79–3.82 Å
Cr ×4 at 0.0000 0.5000 0.0000; neighbours 6 S at 2.40–2.75 Å
S ×4 at 0.0383 0.7500 0.1365; neighbours 2 Cr at 2.40 Å, 3 Th at 2.79–3.82 Å
S ×8 at 0.3338 0.0577 0.1723; neighbours 2 Cr at 2.43–2.75 Å, 3 Th at 2.83–3.08 Å
Volume 102.3 Å³ per formula unit, formation energy -1.693 eV/atom

---

Co2Mn3SnP6O24
Space group P1 (No. 1), 36 atoms in the conventional cell
Cell: a = 8.348 Å, b = 8.350 Å, c = 8.492 Å, α = 90.83 °, β = 119.23 °, γ = 119.23 °
Mn ×1 at 0.7163 0.6440 0.3582; neighbours 6 O at 1.84–1.93 Å
Mn ×1 at 0.2821 0.8517 0.1418; neighbours 6 O at 1.85–2.17 Å
Mn ×1 at 0.2867 0.3614 0.6398; neighbours 6 O at 1.86–2.17 Å
Co ×1 at 0.0098 0.9991 0.0051; neighbours 6 O at 2.03–2.18 Å
Co ×1 at 0.9962 0.4967 0.4969; neighbours 6 O at 2.07–2.24 Å
Sn ×1 at 0.7141 0.1421 0.8574; neighbours 6 O at 1.97–2.08 Å
P ×1 at 0.1933 0.9583 0.7401; neighbours 4 O at 1.50–1.57 Å
P ×1 at 0.7987 0.5512 0.0517; neighbours 4 O at 1.48–1.56 Å
P ×1 at 0.4996 0.2536 0.4518; neighbours 4 O at 1.50–1.56 Å
P ×1 at 0.5017 0.7474 0.5441; neighbours 4 O at 1.48–1.56 Å
P ×1 at 0.2167 0.4601 0.9619; neighbours 4 O at 1.50–1.56 Å
P ×1 at 0.7816 0.0365 0.2479; neighbours 4 O at 1.50–1.56 Å
O ×1 at 0.5833 0.5118 0.8940; neighbours 1 P at 1.48 Å, 1 Mn at 2.01 Å
O ×1 at 0.3749 0.3133 0.4886; neighbours 1 P at 1.50 Å, 1 Mn at 1.88 Å
O ×1 at 0.1793 0.1183 0.6711; neighbours 1 P at 1.50 Å, 1 Mn at 1.86 Å
O ×1 at 0.1563 0.9457 0.8987; neighbours 1 P at 1.52 Å, 1 Co at 2.03 Å, 1 Mn at 2.17 Å
O ×1 at 0.4112 0.9832 0.8002; neighbours 1 P at 1.53 Å, 1 Sn at 1.97 Å
O ×1 at 0.0150 0.7553 0.5781; neighbours 1 P at 1.57 Å, 1 Mn at 1.93 Å, 1 Co at 2.16 Å
O ×1 at 0.9852 0.7481 0.0721; neighbours 1 P at 1.54 Å, 1 Mn at 1.92 Å, 1 Co at 2.12 Å
O ×1 at 0.8328 0.5693 0.2503; neighbours 1 P at 1.56 Å, 1 Mn at 1.90 Å, 1 Co at 2.16 Å
O ×1 at 0.3937 0.8237 0.4016; neighbours 1 P at 1.48 Å, 1 Mn at 2.00 Å
O ×1 at 0.6821 0.4190 0.4336; neighbours 1 P at 1.56 Å, 1 Mn at 1.93 Å, 1 Co at 2.13 Å
O ×1 at 0.6888 0.9057 0.7466; neighbours 1 P at 1.56 Å, 1 Sn at 2.04 Å, 1 Co at 2.18 Å
O ×1 at 0.1743 0.6079 0.9977; neighbours 1 P at 1.50 Å, 1 Mn at 1.87 Å
O ×1 at 0.8308 0.3900 0.0272; neighbours 1 P at 1.53 Å, 1 Sn at 1.97 Å
O ×1 at 0.3272 0.0893 0.2582; neighbours 1 P at 1.53 Å, 1 Mn at 1.98 Å, 1 Co at 2.16 Å
O ×1 at 0.3175 0.5827 0.5594; neighbours 1 P at 1.55 Å, 1 Mn at 1.92 Å, 1 Co at 2.17 Å
O ×1 at 0.6338 0.2030 0.6152; neighbours 1 P at 1.52 Å, 1 Sn at 1.99 Å
O ×1 at 0.1818 0.4442 0.7654; neighbours 1 P at 1.54 Å, 1 Mn at 1.97 Å, 1 Co at 2.24 Å
O ×1 at 0.0390 0.2564 0.9458; neighbours 1 P at 1.56 Å, 1 Sn at 2.07 Å, 1 Co at 2.14 Å
O ×1 at 0.9434 0.2349 0.4032; neighbours 1 P at 1.52 Å, 1 Co at 2.07 Å, 1 Mn at 2.17 Å
O ×1 at 0.5480 0.9809 0.1607; neighbours 1 P at 1.50 Å, 1 Mn at 1.85 Å
O ×1 at 0.8307 0.0516 0.0910; neighbours 1 P at 1.56 Å, 1 Sn at 2.08 Å, 1 Co at 2.16 Å
O ×1 at 0.8134 0.8803 0.3185; neighbours 1 P at 1.53 Å, 1 Mn at 1.84 Å
O ×1 at 0.6214 0.6808 0.5020; neighbours 1 P at 1.52 Å, 1 Mn at 1.84 Å
O ×1 at 0.4393 0.5024 0.1240; neighbours 1 P at 1.52 Å, 1 Mn at 1.86 Å
Volume 425.2 Å³ per formula unit, formation energy -2.213 eV/atom

---

MgH2Sb2F14
Space group Pnma (No. 62), 76 atoms in the conventional cell
Cell: a = 12.662 Å, b = 12.272 Å, c = 6.741 Å
Mg ×4 at 0.9079 0.2500 0.2778; neighbours 6 F at 1.94–1.99 Å
Sb ×4 at 0.0000 0.0000 0.0000; neighbours 6 F at 1.84–1.91 Å
Sb ×4 at 0.8299 0.7500 0.4588; neighbours 6 F at 1.85–1.94 Å
H ×8 at 0.9070 0.0936 0.5711; neighbours 1 F at 0.95 Å
F ×8 at 0.9710 0.0292 0.7305; neighbours 1 Sb at 1.89 Å
F ×8 at 0.9400 0.1368 0.0744; neighbours 1 Sb at 1.91 Å, 1 Mg at 1.99 Å
F ×4 at 0.9427 0.7500 0.6529; neighbours 1 Sb at 1.94 Å, 1 Mg at 1.95 Å
F ×4 at 0.9344 0.7500 0.2651; neighbours 1 Sb at 1.86 Å
F ×8 at 0.8740 0.1322 0.4664; neighbours 1 H at 0.95 Å, 1 Mg at 1.97 Å
F ×8 at 0.8690 0.5640 0.0234; neighbours 1 Sb at 1.84 Å
F ×8 at 0.8303 0.5994 0.4773; neighbours 1 Sb at 1.85 Å
F ×4 at 0.7863 0.2500 0.7914; neighbours 1 Sb at 1.85 Å
F ×4 at 0.7621 0.2500 0.1873; neighbours 1 Sb at 1.93 Å, 1 Mg at 1.94 Å
Volume 261.9 Å³ per formula unit, formation energy -2.493 eV/atom

---

## Polymorphs of Zn8H3B4O15F (±20 kJ/mol)

1) P1, 387.2 Å³ per formula unit, relative energy 4.6 kJ/mol; a = 4.930 Å, b = 8.291 Å, c = 9.670 Å, α = 78.4 °, β = 89.9 °, γ = 89.9 °
   Zn: 3 to 4 O at 1.91–2.00 Å, 0 to 1 F at 1.93 Å
   B: 3 O at 1.37 Å
   H: 1 O at 0.97 Å
   O: 0 to 1 B at 1.37 Å, 2 Zn at 1.91–2.00 Å, 0 to 1 H at 0.97 Å
   F: 2 Zn at 1.93 Å

2) P2_1, 385.5 Å³ per formula unit, relative energy 0.0 kJ/mol; a = 6.939 Å, b = 4.928 Å, c = 22.811 Å, β = 98.7 °
   Zn: 3 to 4 O at 1.92–1.99 Å, 0 to 1 F at 1.89–1.91 Å
   B: 3 O at 1.37 Å
   H: 1 O at 0.97 Å
   O: 0 to 1 B at 1.37 Å, 2 Zn at 1.92–1.99 Å, 0 to 1 H at 0.97 Å
   F: 2 Zn at 1.89–1.91 Å

---

## Polymorphs of NaZnB3H12 (±7 meV/atom)

1) P2_1/c, 159.6 Å³ per formula unit, energy above the lowest 0 meV/atom
   Na: 10 H at 2.26–2.98 Å, 4 B at 2.69–3.10 Å
   Zn: 6 H at 1.82–1.91 Å, 3 B at 2.19–2.23 Å
   B: 4 H at 1.20–1.25 Å, 1 Zn at 2.19–2.23 Å, 1 to 2 Na at 2.69–3.10 Å
   H: 1 B at 1.20–1.25 Å, 0 to 2 Na at 2.26–2.98 Å, 0 to 1 Zn at 1.82–1.91 Å

2) P2_1/c, 158.7 Å³ per formula unit, energy above the lowest 4 meV/atom
   Na: 11 H at 2.31–2.75 Å, 4 B at 2.72–2.93 Å
   Zn: 6 H at 1.81–1.93 Å, 3 B at 2.18–2.23 Å
   B: 4 H at 1.20–1.26 Å, 1 Zn at 2.18–2.23 Å, 1 to 2 Na at 2.72–2.93 Å
   H: 1 B at 1.20–1.26 Å, 0 to 2 Na at 2.31–2.75 Å, 0 to 1 Zn at 1.81–1.93 Å

3) P2_1/c, 164.6 Å³ per formula unit, energy above the lowest 13 meV/atom
   Na: 9 H at 2.26–2.89 Å, 2 B at 2.76–2.87 Å
   Zn: 6 H at 1.83–1.93 Å, 3 B at 2.18–2.26 Å
   B: 4 H at 1.20–1.25 Å, 1 Zn at 2.18–2.26 Å, 0 to 1 Na at 2.76–2.87 Å
   H: 1 B at 1.20–1.25 Å, 0 to 1 Zn at 1.83–1.93 Å, 0 to 2 Na at 2.26–2.89 Å